Relaxed crystal structure (calculated, from a machine-learned potential, ±0.03 eV/atom)

### Li3Fe9O5F11
Space group P1 (No. 1), 28 atoms in the conventional cell
Cell: a = 5.940 Å, b = 5.952 Å, c = 9.782 Å, α = 80.31 °, β = 80.65 °, γ = 66.52 °
Li ×1 at 0.0557 0.5612 0.3174; neighbours 5 F at 1.94–2.26 Å, 1 O at 2.09 Å
Li ×1 at 0.0947 0.5580 0.7953; neighbours 4 F at 1.90–2.17 Å, 1 O at 2.08 Å
Li ×1 at 0.5570 0.5676 0.7841; neighbours 4 F at 1.89–2.14 Å, 1 O at 1.92 Å
Fe ×1 at 0.3098 0.3263 0.0785; neighbours 2 O at 1.98–2.11 Å, 4 F at 2.07–2.18 Å
Fe ×1 at 0.9760 0.9635 0.9492; neighbours 5 F at 1.97–2.24 Å, 1 O at 2.15 Å
Fe ×1 at 0.5760 0.0526 0.3054; neighbours 3 O at 1.93–2.13 Å, 3 F at 2.19–2.35 Å
Fe ×1 at 0.0635 0.0647 0.3106; neighbours 2 O at 1.95–1.98 Å, 4 F at 2.15–2.23 Å
Fe ×1 at 0.1363 0.0968 0.6435; neighbours 2 O at 1.88–1.92 Å, 2 F at 2.02–2.17 Å
Fe ×1 at 0.5823 0.6473 0.1417; neighbours 2 O at 1.89–1.97 Å, 2 F at 1.98–2.12 Å
Fe ×1 at 0.4938 0.4503 0.4575; neighbours 2 O at 1.94–2.39 Å, 3 F at 1.98–2.16 Å
Fe ×1 at 0.5552 0.0643 0.8023; neighbours 2 O at 1.89–2.07 Å, 4 F at 2.11–2.23 Å
Fe ×1 at 0.8034 0.8266 0.5783; neighbours 3 O at 2.02–2.15 Å, 3 F at 2.10–2.20 Å
O ×1 at 0.3787 0.9783 0.1953; neighbours 4 Fe at 1.93–2.11 Å
O ×1 at 0.4222 0.4326 0.2270; neighbours 4 Fe at 1.89–2.39 Å, 1 Li at 2.09 Å
O ×1 at 0.7522 0.1270 0.4358; neighbours 4 Fe at 1.94–2.02 Å
O ×1 at 0.9305 0.9362 0.7398; neighbours 4 Fe at 1.88–2.15 Å, 1 Li at 2.08 Å
O ×1 at 0.4664 0.8950 0.6869; neighbours 3 Fe at 1.89–2.03 Å, 1 Li at 1.92 Å
F ×1 at 0.2056 0.2349 0.4455; neighbours 3 Fe at 2.02–2.35 Å, 1 Li at 2.07 Å
F ×1 at 0.1607 0.7137 0.4478; neighbours 3 Fe at 1.98–2.20 Å, 1 Li at 1.98 Å
F ×1 at 0.7097 0.6706 0.4198; neighbours 1 Li at 2.03 Å, 3 Fe at 2.13–2.25 Å
F ×1 at 0.9455 0.4201 0.1890; neighbours 1 Li at 1.94 Å, 3 Fe at 2.12–2.15 Å
F ×1 at 0.2529 0.6432 0.9335; neighbours 2 Fe at 1.97–2.10 Å, 2 Li at 2.00–2.08 Å
F ×1 at 0.4190 0.4204 0.6818; neighbours 2 Li at 1.89–1.99 Å, 2 Fe at 2.15 Å
F ×1 at 0.9251 0.9143 0.1724; neighbours 3 Fe at 2.14–2.19 Å, 1 Li at 2.26 Å
F ×1 at 0.1875 0.2089 0.9274; neighbours 3 Fe at 2.07–2.24 Å, 1 Li at 2.17 Å
F ×1 at 0.6471 0.2508 0.9362; neighbours 3 Fe at 2.03–2.18 Å, 1 Li at 2.14 Å
F ×1 at 0.9103 0.4703 0.6876; neighbours 2 Li at 1.90–2.05 Å, 2 Fe at 2.10–2.17 Å
F ×1 at 0.7332 0.7543 0.9606; neighbours 3 Fe at 1.98–2.23 Å
Volume 310.9 Å³ per formula unit, formation energy -2.141 eV/atom


Relaxed crystal structures (±0.7 kcal/mol per atom)

Li3Fe4O3F9
Space group P1 (No. 1), 19 atoms in the conventional cell
Cell: a = 5.754 Å, b = 5.869 Å, c = 5.994 Å, α = 99.76 °, β = 99.70 °, γ = 99.52 °
Li ×1; neighbours 6 F at 1.93–2.06 Å
Li ×1; neighbours 5 F at 1.90–2.17 Å, 1 O at 2.22 Å
Li ×1; neighbours 4 F at 1.90–2.05 Å, 1 O at 2.20 Å
Fe ×1; neighbours 3 O at 1.89–2.21 Å, 3 F at 1.93–2.07 Å
Fe ×1; neighbours 3 O at 1.91–2.03 Å, 3 F at 1.95–2.10 Å
Fe ×1; neighbours 4 F at 1.92–2.04 Å, 2 O at 1.96 Å
Fe ×1; neighbours 2 O at 1.86–2.00 Å, 4 F at 1.90–2.18 Å
O ×1; neighbours 4 Fe at 1.91–2.21 Å
O ×1; neighbours 3 Fe at 1.86–2.03 Å, 1 Li at 2.20 Å
O ×1; neighbours 3 Fe at 1.89–1.96 Å, 1 Li at 2.22 Å
F ×1; neighbours 2 Fe at 1.98–2.06 Å, 1 Li at 2.06 Å
F ×1; neighbours 2 Li at 1.92 Å, 1 Fe at 1.95 Å
F ×1; neighbours 2 Fe at 2.01–2.10 Å, 1 Li at 2.01 Å
F ×1; neighbours 2 Li at 1.90–2.04 Å, 2 Fe at 2.03–2.18 Å
F ×1; neighbours 1 Fe at 1.90 Å, 2 Li at 1.97–1.99 Å
F ×1; neighbours 2 Fe at 1.95–2.07 Å, 1 Li at 2.17 Å
F ×1; neighbours 1 Li at 1.90 Å, 2 Fe at 1.99–2.04 Å
F ×1; neighbours 1 Fe at 1.93 Å, 3 Li at 2.01–2.14 Å
F ×1; neighbours 1 Fe at 1.92 Å, 2 Li at 2.00 Å
Volume 192.7 Å³ per formula unit, formation energy -1089 kcal/mol

Li6FeO4F
Space group P1 (No. 1), 24 atoms in the conventional cell
Cell: a = 4.907 Å, b = 5.408 Å, c = 9.224 Å, α = 85.60 °, β = 89.86 °, γ = 63.04 °
Li ×1; neighbours 3 O at 1.96–1.98 Å, 1 F at 2.02 Å
Li ×1; neighbours 4 O at 1.96–2.14 Å
Li ×1; neighbours 1 F at 1.90 Å, 3 O at 1.91–1.94 Å
Li ×1; neighbours 1 F at 1.90 Å, 3 O at 1.90–1.94 Å
Li ×1; neighbours 3 O at 1.87–1.96 Å, 1 F at 1.90 Å
Li ×1; neighbours 3 O at 1.86–1.97 Å, 1 F at 1.90 Å
Li ×1; neighbours 3 O at 1.97–2.02 Å, 1 F at 2.15 Å
Li ×1; neighbours 1 F at 1.86 Å, 3 O at 1.95–2.11 Å
Li ×1; neighbours 3 O at 1.88–2.07 Å
Li ×1; neighbours 3 O at 1.87–2.11 Å, 1 F at 2.10 Å
Li ×1; neighbours 4 O at 1.91–2.15 Å
Li ×1; neighbours 1 F at 1.89 Å, 3 O at 1.90–2.10 Å
Fe ×1; neighbours 4 O at 1.85–1.90 Å
Fe ×1; neighbours 4 O at 1.88–2.00 Å, 1 F at 2.27 Å
O ×1; neighbours 5 Li at 1.87–2.14 Å, 1 Fe at 1.90 Å
O ×1; neighbours 5 Li at 1.94–2.02 Å, 1 Fe at 2.00 Å
O ×1; neighbours 5 Li at 1.86–2.10 Å, 1 Fe at 1.90 Å
O ×1; neighbours 5 Li at 1.94–2.15 Å, 1 Fe at 1.96 Å
O ×1; neighbours 5 Li at 1.89–2.07 Å, 1 Fe at 1.90 Å
O ×1; neighbours 5 Li at 1.87–2.11 Å, 1 Fe at 1.89 Å
O ×1; neighbours 4 Li at 1.88–2.00 Å, 1 Fe at 1.88 Å
O ×1; neighbours 1 Fe at 1.85 Å, 4 Li at 1.90–1.96 Å
F ×1; neighbours 5 Li at 1.86–2.10 Å
F ×1; neighbours 4 Li at 1.89–2.15 Å, 1 Fe at 2.27 Å
Volume 108.7 Å³ per formula unit, formation energy -595 kcal/mol